## LiVTe3O12 polymorphs (calculated, from a machine-learned potential, ±3 kcal/mol)

1) P2, 199.2 Å³ per formula unit, energy above the lowest 3.6 kcal/mol
   Li: 6 O at 1.98–2.33 Å
   V: 6 O at 1.86–1.92 Å
   Te: 6 O at 1.89–1.97 Å
   O: 0 to 1 V at 1.86–1.92 Å, 1 to 2 Te at 1.89–1.97 Å, 0 to 1 Li at 1.98–2.33 Å
2) P2, 199.2 Å³ per formula unit, energy above the lowest 5.0 kcal/mol
   Li: 6 O at 1.97–2.28 Å
   V: 6 O at 1.85–1.90 Å
   Te: 6 O at 1.87–1.97 Å
   O: 1 to 2 Te at 1.87–1.97 Å, 0 to 1 V at 1.85–1.90 Å, 0 to 1 Li at 1.97–2.28 Å
3) P1, 182.7 Å³ per formula unit, energy above the lowest 0.0 kcal/mol
   Li: 6 O at 1.85–2.29 Å
   V: 6 O at 1.73–2.10 Å
   Te: 6 O at 1.83–1.99 Å
   O: 1 to 2 Te at 1.83–1.99 Å, 0 to 1 Li at 1.85–2.29 Å, 0 to 1 V at 1.73–2.10 Å


## Li2V3TeO8 polymorphs (±9 kJ/mol)

1) P1, 150.4 Å³ per formula unit, relative energy 5.9 kJ/mol; a = 5.828 Å, b = 5.847 Å, c = 10.158 Å, α = 90.0 °, β = 90.2 °, γ = 119.6 °
   Li: 4 O at 1.84–2.15 Å
   V: 6 O at 1.74–2.21 Å, 2 V at 2.75–2.80 Å
   Te: 3 to 4 O at 1.93–2.27 Å
   O: 0 to 1 Te at 1.93–2.27 Å, 1 Li at 1.84–2.15 Å, 2 to 3 V at 1.74–2.21 Å
2) Cc, 150.8 Å³ per formula unit, relative energy 5.6 kJ/mol; a = 5.842 Å, b = 10.113 Å, c = 10.213 Å, β = 90.0 °
   Li: 4 O at 1.85–2.10 Å
   V: 6 O at 1.75–2.19 Å, 2 V at 2.75–2.78 Å
   Te: 3 O at 1.93–1.98 Å
   O: 2 to 3 V at 1.75–2.19 Å, 1 Li at 1.85–2.10 Å, 0 to 1 Te at 1.93–1.98 Å
3) P1, 151.3 Å³ per formula unit, relative energy 0.0 kJ/mol; a = 5.790 Å, b = 5.914 Å, c = 10.121 Å, α = 89.6 °, β = 89.8 °, γ = 60.9 °
   Li: 4 O at 1.83–2.15 Å
   V: 6 O at 1.75–2.16 Å, 2 V at 2.80–2.85 Å
   Te: 3 to 6 O at 1.94–2.44 Å
   O: 0 to 1 Te at 1.94–2.44 Å, 1 Li at 1.83–2.15 Å, 2 to 3 V at 1.75–2.16 Å
4) R-3m, 152.4 Å³ per formula unit, relative energy 56.2 kJ/mol; a = 5.879 Å, c = 15.277 Å
   Li: 4 O at 1.99–2.07 Å
   V: 6 O at 1.99–2.03 Å
   Te: 6 O at 2.06 Å
   O: 2 to 3 V at 1.99–2.03 Å, 1 Li at 1.99–2.07 Å, 0 to 1 Te at 2.06 Å
5) P1, 154.2 Å³ per formula unit, relative energy 39.0 kJ/mol; a = 8.364 Å, b = 8.418 Å, c = 8.758 Å, α = 89.8 °, β = 90.0 °, γ = 90.0 °
   Li: 4 to 6 O at 1.95–2.33 Å
   V: 6 O at 1.77–2.47 Å, 0 to 1 V at 2.75–2.81 Å
   Te: 3 O at 1.87–1.90 Å
   O: 2 to 3 V at 1.77–2.47 Å, 0 to 2 Li at 1.95–2.33 Å, 0 to 1 Te at 1.87–1.90 Å
6) P-1, 157.5 Å³ per formula unit, relative energy 42.1 kJ/mol; a = 5.872 Å, b = 6.192 Å, c = 8.699 Å, α = 95.1 °, β = 90.2 °, γ = 90.2 °
   Li: 3 to 4 O at 1.87–2.14 Å
   V: 6 O at 1.82–2.14 Å
   Te: 5 O at 1.95–2.37 Å
   O: 2 to 3 V at 1.82–2.14 Å, 0 to 1 Li at 1.87–2.14 Å, 0 to 1 Te at 1.95–2.37 Å


## RVTe2O8 (P2_1/c), R = Al, Ga and In (±0.03 eV/atom)

compound: AlVTe2O8, GaVTe2O8, InVTe2O8
a (Å): 7.906, 7.879, 7.884
b (Å): 4.806, 4.892, 5.127
c (Å): 17.590, 17.656, 17.882
β (°): 113.0, 112.7, 111.9
R–O distance (Å): 1.81, 1.87, 2.06
formation energy from the elements (eV/atom): -1.988, -1.741, -1.690


## Crystal structures (±0.05 eV/atom)

### LiVTeO5
Space group Pnma (No. 62), 32 atoms in the conventional cell
Cell: a = 7.498 Å, b = 5.980 Å, c = 9.132 Å
Li ×4 at 0.5000 0.0000 0.0000
V ×4 at 0.2076 0.7500 0.7857
Te ×4 at 0.3703 0.2500 0.6814
O ×4 at 0.1383 0.7500 0.6169
O ×4 at 0.4733 0.2500 0.3869
O ×8 at 0.3183 0.4784 0.8202
O ×4 at 0.3464 0.7500 0.0886
Volume 102.4 Å³ per formula unit, formation energy -1.940 eV/atom

### Mn3FeP4
Space group Pm (No. 6), 8 atoms in the conventional cell
Cell: a = 5.199 Å, b = 3.149 Å, c = 5.826 Å, β = 90.01 °
Mn ×1 at 0.0056 0.0000 0.8079
Mn ×1 at 0.4971 0.5000 0.2994
Mn ×1 at 0.9976 0.5000 0.1989
Fe ×1 at 0.5051 0.0000 0.6931
P ×1 at 0.6866 0.0000 0.0655
P ×1 at 0.1849 0.0000 0.4358
P ×1 at 0.3114 0.5000 0.9250
P ×1 at 0.8116 0.5000 0.5743
Volume 95.4 Å³ per formula unit, formation energy -0.568 eV/atom

### CuCrSe2
Space group R3m (No. 160), 12 atoms in the conventional cell
Cell: a = 3.538 Å, c = 20.546 Å
Cr ×3 at 0.3333 0.6667 0.9276
Cu ×3 at 0.0000 0.0000 0.7442
Se ×3 at 0.3333 0.6667 0.6745
Se ×3 at 0.0000 0.0000 0.8568
Volume 74.2 Å³ per formula unit, formation energy -0.343 eV/atom